Polymorphs of Ca3Lu (computed, ±3 kJ/mol)

1) P6_3/mmc, 155.6 Å³ per formula unit, relative energy 4.0 kJ/mol
   Ca: 8 Ca at 3.69–3.88 Å, 4 Lu at 3.79 Å
   Lu: 12 Ca at 3.79 Å
2) Pm-3m, 156.7 Å³ per formula unit, relative energy 0.0 kJ/mol
   Ca: 4 Lu at 3.81 Å, 8 Ca at 3.81 Å
   Lu: 12 Ca at 3.81 Å

Lu4LCd, L = Ni, Pd and Pt, space group F-43m (No. 216) (±0.05 eV per atom)

compound  a (Å)   volume per formula unit (Å³)  L–Lu distance (Å)  energy of formation (eV per formula unit)
Lu4NiCd   13.139  141.8                         2.72               -1.86
Lu4PdCd   13.299  147.0                         2.79               -2.82
Lu4PtCd   13.301  147.1                         2.77               -3.68